## Relaxed crystal structure (computed, ±0.03 eV/atom)

### CeSe2
Space group P2_1/c (No. 14), 48 atoms in the conventional cell
Cell: a = 8.533 Å, b = 18.815 Å, c = 8.502 Å, β = 93.33 °
Ce ×4 at 0.8814 0.3221 0.3306
Ce ×4 at 0.6716 0.3994 0.8763
Ce ×4 at 0.2232 0.4630 0.5694
Ce ×4 at 0.3221 0.2280 0.5868
Se ×4 at 0.2052 0.3414 0.3707
Se ×4 at 0.8351 0.4522 0.1710
Se ×4 at 0.8951 0.4143 0.6046
Se ×4 at 0.5871 0.2595 0.3569
Se ×4 at 0.9639 0.2002 0.5124
Se ×4 at 0.3974 0.0722 0.5804
Se ×4 at 0.3159 0.1401 0.2855
Se ×4 at 0.5361 0.9806 0.1667
Volume 85.2 Å³ per formula unit, formation energy -1.714 eV/atom